## Relaxed crystal structures (calculated, ±5 kJ/mol per atom)

### Li3Ni3SbO8
Space group C2/m (No. 12), 30 atoms in the conventional cell
Cell: a = 10.134 Å, b = 5.900 Å, c = 5.923 Å, β = 125.13 °
Li ×4 at 0.7500 0.7500 0.0000; neighbours 6 O at 2.03–2.30 Å
Li ×2 at 0.5000 0.5000 0.0000; neighbours 6 O at 2.12 Å
Ni ×4 at 0.7500 0.2500 0.5000; neighbours 6 O at 1.90–2.16 Å
Ni ×2 at 0.5000 0.0000 0.5000; neighbours 6 O at 2.06 Å
Sb ×2 at 0.5000 0.5000 0.5000; neighbours 6 O at 1.95–1.98 Å
O ×4 at 0.7467 0.0000 0.6993; neighbours 3 Ni at 1.90–2.06 Å, 3 Li at 2.12–2.30 Å
O ×8 at 0.4815 0.2608 0.7140; neighbours 2 Ni at 1.92–2.07 Å, 1 Sb at 1.98 Å, 2 Li at 2.13–2.23 Å
O ×4 at 0.7348 0.5000 0.7499; neighbours 1 Sb at 1.95 Å, 2 Li at 2.03 Å, 2 Ni at 2.16 Å
Volume 144.8 Å³ per formula unit, formation energy -2306 kJ/mol

### CeAl3P2O14
Space group Cm (No. 8), 40 atoms in the conventional cell
Cell: a = 11.470 Å, b = 6.927 Å, c = 6.178 Å, β = 120.56 °
Ce ×2 at 0.4909 0.5000 0.9883; neighbours 12 O at 2.33–2.84 Å
Al ×2 at 0.4989 0.5000 0.5007; neighbours 6 O at 1.81–1.88 Å
Al ×4 at 0.7521 0.2479 0.0095; neighbours 6 O at 1.83–2.01 Å
P ×2 at 0.1915 0.5000 0.3497; neighbours 4 O at 1.49–1.58 Å
P ×2 at 0.7948 0.5000 0.6340; neighbours 4 O at 1.52–1.63 Å
O ×2 at 0.1086 0.5000 0.4729; neighbours 1 P at 1.49 Å
O ×2 at 0.8669 0.5000 0.4649; neighbours 1 O at 1.49 Å, 1 P at 1.63 Å
O ×2 at 0.3490 0.5000 0.5461; neighbours 1 P at 1.58 Å, 1 Al at 1.88 Å, 1 Ce at 2.36 Å
O ×4 at 0.1650 0.6790 0.1813; neighbours 1 P at 1.55 Å, 1 Al at 1.85 Å, 1 Ce at 2.82 Å
O ×2 at 0.6445 0.5000 0.4422; neighbours 1 P at 1.52 Å, 1 Al at 1.88 Å, 1 Ce at 2.44 Å
O ×4 at 0.8361 0.3236 0.8061; neighbours 1 P at 1.53 Å, 1 Al at 2.00 Å, 1 Ce at 2.72 Å
O ×2 at 0.2544 0.5000 0.8875; neighbours 2 Al at 1.88 Å, 1 Ce at 2.45 Å
O ×4 at 0.9229 0.8351 0.2368; neighbours 2 Al at 1.81–1.83 Å, 1 Ce at 2.34 Å
O ×2 at 0.7752 0.5000 0.1876; neighbours 1 O at 1.49 Å, 2 Al at 2.01 Å, 1 Ce at 2.84 Å
O ×4 at 0.0870 0.1514 0.7794; neighbours 2 Al at 1.82 Å, 1 Ce at 2.33 Å
Volume 211.4 Å³ per formula unit, formation energy -4733 kJ/mol

### Sm2C3
Space group I-43d (No. 220), 40 atoms in the conventional cell
Cell: a = 8.365 Å
Sm ×16 at 0.4477 0.9477 0.5523; neighbours 9 C at 2.57–2.86 Å, 11 Sm at 3.42–3.83 Å
C ×24 at 0.7500 0.9545 0.5000; neighbours 1 C at 1.33 Å, 6 Sm at 2.57–2.86 Å
Volume 73.2 Å³ per formula unit, formation energy -176 kJ/mol
Same arrangement of atoms: Lu2C3, Dy2C3, La2C3, Y2C3

### K3Ba7Ti10O27F3
Space group Cm (No. 8), 100 atoms in the conventional cell
Cell: a = 5.656 Å, b = 5.622 Å, c = 39.899 Å, β = 90.23 °
K ×2 at 0.9980 0.0000 0.4006; neighbours 4 F at 2.81–2.83 Å, 8 O at 2.82–2.85 Å
K ×2 at 0.9932 0.0000 0.1993; neighbours 4 F at 2.71–2.95 Å, 8 O at 2.76–2.90 Å
K ×2 at 0.9995 0.0000 0.1001; neighbours 8 O at 2.79–2.86 Å, 4 F at 2.81–2.85 Å
Ba ×2 at 0.0139 0.0000 0.9999; neighbours 12 O at 2.74–2.91 Å
Ba ×2 at 0.0045 0.0000 0.8994; neighbours 12 O at 2.79–2.83 Å
Ba ×2 at 0.9941 0.0000 0.7997; neighbours 12 O at 2.76–2.90 Å
Ba ×2 at 0.9911 0.0000 0.7001; neighbours 12 O at 2.75–2.90 Å
Ba ×2 at 0.9884 0.0000 0.6004; neighbours 12 O at 2.75–2.90 Å
Ba ×2 at 0.9859 0.0000 0.5000; neighbours 12 O at 2.74–2.91 Å
Ba ×2 at 0.0013 0.0000 0.3003; neighbours 12 O at 2.79–2.85 Å
Ti ×2 at 0.5273 0.0000 0.9489; neighbours 6 O at 1.85–2.14 Å
Ti ×2 at 0.4782 0.0000 0.7499; neighbours 6 O at 1.86–2.14 Å
Ti ×2 at 0.4818 0.0000 0.8494; neighbours 6 O at 1.86–2.13 Å
Ti ×2 at 0.4720 0.0000 0.5510; neighbours 6 O at 1.85–2.14 Å
Ti ×2 at 0.4753 0.0000 0.6504; neighbours 6 O at 1.86–2.14 Å
Ti ×2 at 0.4668 0.0000 0.4527; neighbours 5 O at 1.82–2.18 Å, 1 F at 2.08 Å
Ti ×2 at 0.4735 0.0000 0.2518; neighbours 5 O at 1.81–2.19 Å, 1 F at 2.07 Å
Ti ×2 at 0.5289 0.0000 0.3490; neighbours 5 O at 1.81–2.19 Å, 1 F at 2.07 Å
Ti ×2 at 0.4658 0.0000 0.1497; neighbours 4 O at 1.77–2.24 Å, 2 F at 2.03 Å
Ti ×2 at 0.5330 0.0000 0.0471; neighbours 5 O at 1.82–2.18 Å, 1 F at 2.08 Å
O ×4 at 0.7455 0.2462 0.9491; neighbours 2 Ti at 1.85–2.14 Å, 4 Ba at 2.79–2.88 Å
O ×4 at 0.2620 0.7537 0.8495; neighbours 2 Ti at 1.86–2.13 Å, 4 Ba at 2.78–2.85 Å
O ×4 at 0.2589 0.7541 0.7499; neighbours 2 Ti at 1.86–2.14 Å, 4 Ba at 2.78–2.85 Å
O ×4 at 0.2562 0.7541 0.6503; neighbours 2 Ti at 1.86–2.14 Å, 4 Ba at 2.78–2.85 Å
O ×4 at 0.2543 0.7542 0.5508; neighbours 2 Ti at 1.85–2.14 Å, 4 Ba at 2.77–2.88 Å
O ×4 at 0.2575 0.7552 0.4512; neighbours 2 Ti at 1.82–2.18 Å, 2 Ba at 2.74–2.84 Å, 2 K at 2.83–2.85 Å
O ×4 at 0.7370 0.2450 0.3502; neighbours 2 Ti at 1.81–2.19 Å, 2 Ba at 2.79–2.85 Å, 2 K at 2.82–2.85 Å
O ×4 at 0.2657 0.7556 0.2505; neighbours 2 Ti at 1.81–2.19 Å, 2 Ba at 2.79–2.85 Å, 2 K at 2.81–2.90 Å
O ×4 at 0.2671 0.7574 0.1498; neighbours 2 Ti at 1.77–2.24 Å, 4 K at 2.76–2.86 Å
O ×4 at 0.7422 0.2448 0.0487; neighbours 2 Ti at 1.82–2.18 Å, 2 Ba at 2.74–2.84 Å, 2 K at 2.86 Å
O ×2 at 0.4999 0.0000 0.9989; neighbours 2 Ti at 1.93–2.00 Å, 4 Ba at 2.75–2.91 Å
O ×2 at 0.5070 0.0000 0.7997; neighbours 2 Ti at 1.99 Å, 4 Ba at 2.76–2.90 Å
O ×2 at 0.5040 0.0000 0.8993; neighbours 2 Ti at 1.98 Å, 4 Ba at 2.81–2.83 Å
O ×2 at 0.5019 0.0000 0.6006; neighbours 2 Ti at 1.98 Å, 4 Ba at 2.75–2.90 Å
O ×2 at 0.5044 0.0000 0.7001; neighbours 2 Ti at 1.99 Å, 4 Ba at 2.75–2.90 Å
O ×2 at 0.5003 0.0000 0.5010; neighbours 2 Ti at 1.94–2.00 Å, 4 Ba at 2.75–2.91 Å
O ×2 at 0.5015 0.0000 0.3004; neighbours 2 Ti at 1.94 Å, 4 Ba at 2.81–2.83 Å
F ×2 at 0.4976 0.0000 0.4007; neighbours 2 Ti at 2.07 Å, 4 K at 2.81–2.83 Å
F ×2 at 0.5146 0.0000 0.2002; neighbours 2 Ti at 2.03–2.07 Å, 4 K at 2.71–2.95 Å
F ×2 at 0.5027 0.0000 0.0992; neighbours 2 Ti at 2.03–2.08 Å, 4 K at 2.81–2.85 Å
Volume 634.3 Å³ per formula unit, formation energy -16091 kJ/mol

### SbSO2F7
Space group P2_1/c (No. 14), 44 atoms in the conventional cell
Cell: a = 4.884 Å, b = 7.663 Å, c = 18.610 Å, β = 90.14 °
Sb ×4 at 0.9940 0.5826 0.4177; neighbours 6 F at 1.84–2.04 Å
S ×4 at 0.3374 0.5474 0.1796; neighbours 2 O at 1.40 Å, 2 F at 1.52 Å
O ×4 at 0.2367 0.6115 0.1143; neighbours 1 S at 1.40 Å
O ×4 at 0.3043 0.3749 0.2032; neighbours 1 S at 1.40 Å
F ×4 at 0.2879 0.4364 0.4029; neighbours 1 Sb at 1.84 Å
F ×4 at 0.6995 0.7066 0.4520; neighbours 1 Sb at 1.84 Å
F ×4 at 0.8477 0.3877 0.4814; neighbours 2 Sb at 2.04 Å
F ×4 at 0.7608 0.1679 0.2602; neighbours 1 S at 1.53 Å
F ×4 at 0.8147 0.5035 0.3371; neighbours 1 Sb at 1.84 Å
F ×4 at 0.1770 0.7776 0.3864; neighbours 1 Sb at 1.84 Å
F ×4 at 0.6396 0.5950 0.1856; neighbours 1 S at 1.52 Å
Volume 174.1 Å³ per formula unit, formation energy -2146 kJ/mol

### Mn2SbN3
Space group P-1 (No. 2), 24 atoms in the conventional cell
Cell: a = 5.426 Å, b = 6.992 Å, c = 8.636 Å, α = 84.23 °, β = 84.76 °, γ = 72.51 °
Mn ×2 at 0.4698 0.4831 0.8302; neighbours 5 N at 1.98–2.11 Å, 2 Mn at 2.61–2.68 Å
Mn ×2 at 0.0347 0.4671 0.6532; neighbours 5 N at 1.92–2.12 Å, 2 Mn at 2.68–2.72 Å
Mn ×2 at 0.3716 0.6826 0.5591; neighbours 5 N at 1.92–2.23 Å, 3 Mn at 2.61–2.76 Å
Mn ×2 at 0.0057 0.6932 0.9518; neighbours 4 N at 1.88–2.10 Å, 2 Mn at 2.68–2.76 Å
Sb ×2 at 0.7677 0.9101 0.6248; neighbours 3 N at 2.08–2.11 Å
Sb ×2 at 0.2940 0.9798 0.8841; neighbours 2 N at 2.08–2.10 Å
N ×2 at 0.6696 0.6436 0.6967; neighbours 3 Mn at 2.00–2.03 Å, 1 Sb at 2.11 Å
N ×2 at 0.4132 0.4004 0.6252; neighbours 4 Mn at 1.92–1.99 Å
N ×2 at 0.1254 0.4332 0.8708; neighbours 4 Mn at 1.88–2.00 Å
N ×2 at 0.6594 0.3043 0.0009; neighbours 3 Mn at 1.90–2.11 Å, 1 Sb at 2.08 Å
N ×2 at 0.9618 0.2932 0.5166; neighbours 3 Mn at 1.92–2.12 Å, 1 Sb at 2.11 Å
N ×2 at 0.1027 0.8470 0.7450; neighbours 2 Sb at 2.08–2.10 Å, 2 Mn at 2.10–2.23 Å
Volume 77.6 Å³ per formula unit, formation energy 110 kJ/mol

### CaCo2Cu2O8
Space group P2_1/c (No. 14), 52 atoms in the conventional cell
Cell: a = 6.087 Å, b = 8.639 Å, c = 11.884 Å, β = 94.15 °
Ca ×4 at 0.3241 0.2002 0.5073; neighbours 8 O at 2.21–2.84 Å
Co ×4 at 0.4656 0.4553 0.3205; neighbours 4 O at 1.62–1.74 Å
Co ×4 at 0.8860 0.1067 0.6234; neighbours 4 O at 1.77–1.82 Å
Cu ×4 at 0.8258 0.1990 0.3744; neighbours 4 O at 1.81–1.87 Å
Cu ×4 at 0.0468 0.0397 0.1490; neighbours 5 O at 1.83–2.41 Å
O ×4 at 0.5642 0.2088 0.8926; neighbours 1 Co at 1.74 Å, 1 Cu at 1.81 Å, 1 Ca at 2.21 Å
O ×4 at 0.7670 0.9576 0.1045; neighbours 1 Co at 1.73 Å, 1 Cu at 1.89 Å, 1 Ca at 2.63 Å
O ×4 at 0.2527 0.5671 0.0102; neighbours 1 Co at 1.78 Å, 1 Cu at 1.87 Å, 2 Ca at 2.35–2.84 Å
O ×4 at 0.3465 0.0975 0.1481; neighbours 1 Co at 1.70 Å, 1 Cu at 1.89 Å, 1 Ca at 2.42 Å
O ×4 at 0.9182 0.9011 0.6527; neighbours 1 Co at 1.82 Å, 2 Cu at 1.83–2.41 Å, 1 Ca at 2.48 Å
O ×4 at 0.1121 0.8542 0.2268; neighbours 1 Co at 1.81 Å, 2 Cu at 1.86–1.88 Å
O ×4 at 0.5967 0.5667 0.8137; neighbours 1 Co at 1.62 Å, 1 Ca at 2.44 Å
O ×4 at 0.9850 0.2178 0.0698; neighbours 1 Co at 1.77 Å, 1 Cu at 1.83 Å, 1 Ca at 2.35 Å
Volume 155.8 Å³ per formula unit, formation energy -1268 kJ/mol

### Mg6LaCu
Space group Amm2 (No. 38), 16 atoms in the conventional cell
Cell: a = 4.875 Å, b = 5.923 Å, c = 13.291 Å
La ×2 at 0.0000 0.5000 0.2025; neighbours 2 Cu at 3.20 Å, 14 Mg at 3.25–3.99 Å, 2 La at 4.87 Å
Mg ×4 at 0.0000 0.2462 0.4415; neighbours 1 Cu at 2.71 Å, 8 Mg at 2.92–3.51 Å, 2 La at 3.51–3.76 Å
Mg ×4 at 0.5000 0.7543 0.0775; neighbours 2 Cu at 2.87 Å, 6 Mg at 2.91–3.19 Å, 2 La at 3.31 Å
Mg ×2 at 0.5000 0.0000 0.2857; neighbours 8 Mg at 3.13–3.51 Å, 2 Cu at 3.37 Å, 4 La at 3.99 Å
Mg ×2 at 0.5000 0.5000 0.3638; neighbours 8 Mg at 3.04–3.19 Å, 2 La at 3.25 Å
Cu ×2 at 0.0000 0.0000 0.1111; neighbours 8 Mg at 2.71–3.37 Å, 2 La at 3.20 Å
Volume 191.9 Å³ per formula unit, formation energy 9 kJ/mol

* * *

## Relaxed crystal structure

### HgH2As2F14
Space group P-1 (No. 2), 19 atoms in the conventional cell
Cell: a = 4.917 Å, b = 7.089 Å, c = 7.545 Å, α = 91.55 °, β = 105.56 °, γ = 102.13 °
Hg ×1; neighbours 8 F at 2.29–2.52 Å
As ×2; neighbours 6 F at 1.68–1.77 Å
H ×2; neighbours 1 F at 0.95 Å
F ×2; neighbours 1 As at 1.69 Å
F ×2; neighbours 1 As at 1.73 Å, 1 Hg at 2.52 Å
F ×2; neighbours 1 As at 1.68 Å
F ×2; neighbours 1 As at 1.76 Å, 1 Hg at 2.44 Å
F ×2; neighbours 1 As at 1.77 Å, 1 Hg at 2.34 Å
F ×2; neighbours 1 As at 1.74 Å
F ×2; neighbours 1 H at 0.95 Å, 1 Hg at 2.29 Å
Volume 246.7 Å³ per formula unit, formation energy -3722 kJ/mol